## Relaxed crystal structures (calculated, ±0.05 eV per atom)

### Mg2La3MnS8
Space group P1 (No. 1), 14 atoms in the conventional cell
Cell: a = 7.102 Å, b = 7.136 Å, c = 7.546 Å, α = 69.01 °, β = 71.09 °, γ = 77.21 °
La ×1 at 0.5459 0.5449 0.5132; neighbours 6 S at 2.80–2.96 Å
La ×1 at 0.4836 0.9733 0.9569; neighbours 7 S at 2.84–3.03 Å
La ×1 at 0.9653 0.4877 0.9610; neighbours 7 S at 2.84–3.03 Å
Mg ×1 at 0.9432 0.9439 0.3091; neighbours 5 S at 2.39–2.72 Å
Mg ×1 at 0.1195 0.0399 0.6199; neighbours 4 S at 2.40–2.66 Å
Mn ×1 at 0.4361 0.4428 0.0949; neighbours 5 S at 2.36–2.51 Å
S ×1 at 0.8440 0.8567 0.6662; neighbours 2 Mg at 2.43–2.45 Å, 2 La at 2.94–2.96 Å
S ×1 at 0.3136 0.7134 0.8239; neighbours 1 Mn at 2.50 Å, 1 Mg at 2.66 Å, 3 La at 2.88–3.00 Å
S ×1 at 0.2406 0.2598 0.7240; neighbours 1 Mg at 2.40 Å, 3 La at 2.84–2.96 Å
S ×1 at 0.6898 0.3225 0.8524; neighbours 1 Mn at 2.37 Å, 3 La at 2.86–2.94 Å
S ×1 at 0.7877 0.7863 0.1703; neighbours 1 Mg at 2.39 Å, 3 La at 2.80–2.93 Å
S ×1 at 0.2733 0.6693 0.2791; neighbours 1 Mn at 2.37 Å, 1 Mg at 2.71 Å, 2 La at 2.83–2.85 Å
S ×1 at 0.1940 0.1842 0.2416; neighbours 1 Mn at 2.51 Å, 2 Mg at 2.55–2.58 Å, 2 La at 3.03 Å
S ×1 at 0.6634 0.2754 0.2875; neighbours 1 Mn at 2.36 Å, 1 Mg at 2.72 Å, 2 La at 2.83–2.88 Å
Volume 335.4 Å³ per formula unit, formation energy -25.73 eV per formula unit

### CoOF
Space group P2/m (No. 10), 24 atoms in the conventional cell
Cell: a = 4.559 Å, b = 2.957 Å, c = 18.163 Å, β = 93.66 °
Co ×1 at 0.0000 0.0000 0.5000; neighbours 4 O at 1.90 Å, 2 F at 2.05 Å
Co ×2 at 0.0620 0.0000 0.7511; neighbours 2 O at 1.81–1.84 Å, 4 F at 1.99 Å
Co ×1 at 0.0000 0.0000 0.0000; neighbours 2 O at 1.82 Å, 4 F at 1.99 Å
Co ×2 at 0.5995 0.5000 0.6261; neighbours 3 O at 1.84–1.90 Å, 3 F at 2.05–2.10 Å
Co ×2 at 0.5326 0.5000 0.8758; neighbours 4 O at 1.89 Å, 2 F at 2.08 Å
O ×2 at 0.1730 0.5000 0.4537; neighbours 3 Co at 1.84–1.90 Å
O ×2 at 0.2876 0.0000 0.0745; neighbours 3 Co at 1.82–1.89 Å
O ×2 at 0.2274 0.0000 0.3215; neighbours 3 Co at 1.81–1.90 Å
O ×2 at 0.3529 0.0000 0.8261; neighbours 3 Co at 1.84–1.89 Å
F ×2 at 0.2688 0.5000 0.7014; neighbours 3 Co at 2.00–2.10 Å
F ×2 at 0.2035 0.5000 0.9509; neighbours 3 Co at 1.99–2.09 Å
F ×2 at 0.1375 0.5000 0.1981; neighbours 3 Co at 1.99–2.08 Å
F ×2 at 0.3359 0.0000 0.5803; neighbours 3 Co at 2.05 Å
Volume 30.5 Å³ per formula unit, formation energy -4.63 eV per formula unit

### NdHSe
Space group P6_3/mmc (No. 194), 6 atoms in the conventional cell
Cell: a = 3.958 Å, c = 7.828 Å
Nd ×2 at 0.6667 0.3333 0.7500; neighbours 3 H at 2.29 Å, 6 Se at 3.01 Å
H ×2 at 0.6667 0.3333 0.2500; neighbours 3 Nd at 2.29 Å
Se ×2 at 0.0000 0.0000 0.5000; neighbours 6 Nd at 3.01 Å
Volume 53.1 Å³ per formula unit, formation energy -5.01 eV per formula unit

### TiV2Al
Space group Cmm2 (No. 35), 8 atoms in the conventional cell
Cell: a = 3.282 Å, b = 4.263 Å, c = 8.534 Å
Ti ×2 at 0.5000 0.0000 0.7420; neighbours 4 V at 2.69–3.01 Å, 6 Ti at 2.69–3.28 Å, 4 Al at 2.81–3.12 Å
Al ×2 at 0.0000 0.0000 0.0095; neighbours 4 V at 2.66–2.99 Å, 4 Al at 2.69 Å, 4 Ti at 2.81–3.12 Å
V ×2 at 0.5000 0.5000 0.4930; neighbours 10 V at 2.61–3.28 Å, 4 Ti at 2.69–3.01 Å
V ×2 at 0.5000 0.0000 0.2555; neighbours 10 V at 2.61–3.28 Å, 4 Al at 2.66–2.99 Å
Volume 59.7 Å³ per formula unit, formation energy -0.36 eV per formula unit

### Mg14ZrGa
Space group P-6m2 (No. 187), 16 atoms in the conventional cell
Cell: a = 6.342 Å, c = 10.092 Å
Mg ×3 at 0.0087 0.5043 0.0000; neighbours 10 Mg at 3.08–3.25 Å, 2 Zr at 3.17 Å
Mg ×3 at 0.9957 0.4978 0.5000; neighbours 10 Mg at 3.12–3.21 Å, 2 Ga at 3.17 Å
Mg ×6 at 0.1612 0.8388 0.2531; neighbours 1 Ga at 3.06 Å, 10 Mg at 3.07–3.28 Å, 1 Zr at 3.11 Å
Mg ×2 at 0.6667 0.3333 0.2421; neighbours 12 Mg at 3.08–3.17 Å
Zr ×1 at 0.0000 0.0000 0.0000; neighbours 12 Mg at 3.11–3.17 Å
Ga ×1 at 0.0000 0.0000 0.5000; neighbours 12 Mg at 3.06–3.17 Å
Volume 351.6 Å³ per formula unit, formation energy -0.01 eV per formula unit

### LuFe4Ge2
Space group P4_2/mnm (No. 136), 14 atoms in the conventional cell
Cell: a = 7.164 Å, c = 3.844 Å
Lu ×2 at 0.0000 0.0000 0.0000; neighbours 6 Ge at 2.88–2.91 Å, 12 Fe at 3.11–3.24 Å, 2 Lu at 3.84 Å
Fe ×8 at 0.6469 0.0913 0.5000; neighbours 4 Ge at 2.41–3.22 Å, 6 Fe at 2.48–2.65 Å, 3 Lu at 3.11–3.24 Å
Ge ×4 at 0.2154 0.2154 0.5000; neighbours 8 Fe at 2.41–3.22 Å, 3 Lu at 2.88–2.91 Å
Volume 98.6 Å³ per formula unit, formation energy -2.10 eV per formula unit

### NaCo2O4
Space group Pm (No. 6), 7 atoms in the conventional cell
Cell: a = 4.809 Å, b = 2.823 Å, c = 5.728 Å, β = 107.19 °
Na ×1 at 0.8407 0.0000 0.4945; neighbours 6 O at 2.35–2.45 Å
Co ×1 at 0.4986 0.5000 0.9921; neighbours 6 O at 1.88 Å
Co ×1 at 0.0023 0.0000 0.0067; neighbours 6 O at 1.87–1.90 Å
O ×1 at 0.4009 0.0000 0.1718; neighbours 3 Co at 1.87–1.89 Å, 1 Na at 2.36 Å
O ×1 at 0.8931 0.5000 0.1814; neighbours 3 Co at 1.89 Å, 2 Na at 2.35 Å
O ×1 at 0.6087 0.0000 0.8217; neighbours 3 Co at 1.88 Å, 1 Na at 2.45 Å
O ×1 at 0.0981 0.5000 0.8227; neighbours 3 Co at 1.88 Å, 2 Na at 2.38 Å
Volume 74.3 Å³ per formula unit, formation energy -9.65 eV per formula unit

### MoWS4
Space group P-3m1 (No. 164), 12 atoms in the conventional cell
Cell: a = 3.148 Å, c = 33.117 Å
Mo ×2 at 0.3333 0.6667 0.7212; neighbours 6 S at 2.40 Å
W ×2 at 0.3333 0.6667 0.0931; neighbours 6 S at 2.40 Å
S ×2 at 0.3333 0.6667 0.9543; neighbours 3 W at 2.40 Å
S ×2 at 0.3333 0.6667 0.3260; neighbours 3 Mo at 2.40 Å
S ×2 at 0.6667 0.3333 0.7684; neighbours 3 Mo at 2.40 Å
S ×2 at 0.6667 0.3333 0.1406; neighbours 3 W at 2.40 Å
Volume 142.1 Å³ per formula unit, formation energy -5.45 eV per formula unit